Crystal structures (calculated, ±0.05 eV/atom)

MnOsN2
Space group Pna2_1 (No. 33), 16 atoms in the conventional cell
Cell: a = 4.964 Å, b = 6.101 Å, c = 5.391 Å
Mn ×4 at 0.5644 0.3925 0.9510; neighbours 4 N at 1.86–1.93 Å, 3 Os at 2.68–2.72 Å
Os ×4 at 0.6146 0.8272 0.0543; neighbours 4 N at 2.00–2.02 Å, 2 Os at 2.65 Å, 3 Mn at 2.68–2.72 Å
N ×4 at 0.5831 0.3574 0.3060; neighbours 2 Mn at 1.86–1.93 Å, 2 Os at 2.01 Å
N ×4 at 0.5591 0.9038 0.4106; neighbours 2 Mn at 1.88–1.92 Å, 2 Os at 2.00 Å
Volume 40.8 Å³ per formula unit, formation energy 0.240 eV/atom

---

BaBiO3
Space group P2_1/c (No. 14), 20 atoms in the conventional cell
Cell: a = 6.158 Å, b = 6.106 Å, c = 10.575 Å, β = 125.31 °
Ba ×4 at 0.2440 0.0140 0.2492; neighbours 12 O at 2.70–3.47 Å
Bi ×2 at 0.0000 0.5000 0.0000; neighbours 6 O at 2.10 Å
Bi ×2 at 0.5000 0.0000 0.0000; neighbours 6 O at 2.29 Å
O ×4 at 0.7813 0.2765 0.0365; neighbours 2 Bi at 2.10–2.29 Å, 4 Ba at 2.77–3.43 Å
O ×4 at 0.6935 0.9916 0.2613; neighbours 2 Bi at 2.10–2.29 Å, 4 Ba at 2.70–3.47 Å
O ×4 at 0.1834 0.2587 0.4631; neighbours 2 Bi at 2.11–2.29 Å, 4 Ba at 2.75–3.47 Å
Volume 81.1 Å³ per formula unit, formation energy -2.000 eV/atom

---

Ni5NbP6O24
Space group R3 (No. 146), 108 atoms in the conventional cell
Cell: a = 8.442 Å, c = 20.212 Å
Nb ×3 at 0.3333 0.6667 0.5237; neighbours 6 O at 1.88–2.02 Å
Ni ×3 at 0.3333 0.6667 0.6706; neighbours 6 O at 2.04–2.18 Å
Ni ×3 at 0.3333 0.6667 0.0271; neighbours 6 O at 1.90–1.99 Å
Ni ×3 at 0.3333 0.6667 0.1668; neighbours 6 O at 2.10 Å
Ni ×3 at 0.3333 0.6667 0.8102; neighbours 6 O at 1.90–2.00 Å
Ni ×3 at 0.3333 0.6667 0.3064; neighbours 6 O at 1.90–1.94 Å
P ×9 at 0.6677 0.6327 0.0791; neighbours 4 O at 1.50–1.57 Å
P ×9 at 0.2864 0.2923 0.2524; neighbours 4 O at 1.49–1.58 Å
O ×9 at 0.5278 0.6608 0.3517; neighbours 1 P at 1.50 Å, 1 Ni at 1.90 Å
O ×9 at 0.8312 0.8263 0.0753; neighbours 1 P at 1.52 Å, 2 Ni at 2.00–2.04 Å
O ×9 at 0.3490 0.8645 0.4750; neighbours 1 P at 1.57 Å, 1 Nb at 1.88 Å
O ×9 at 0.4916 0.6375 0.0931; neighbours 1 P at 1.53 Å, 2 Ni at 1.99–2.10 Å
O ×9 at 0.2004 0.1931 0.1892; neighbours 1 P at 1.50 Å, 1 Ni at 1.90 Å
O ×9 at 0.4887 0.3293 0.2583; neighbours 1 P at 1.58 Å, 1 Nb at 2.02 Å, 1 Ni at 2.18 Å
O ×9 at 0.3040 0.4831 0.2425; neighbours 1 P at 1.56 Å, 2 Ni at 1.94–2.10 Å
O ×9 at 0.3315 0.4687 0.9821; neighbours 1 P at 1.49 Å, 1 Ni at 1.90 Å
Volume 415.8 Å³ per formula unit, formation energy -2.017 eV/atom